Relaxed crystal structures (calculated, from a machine-learned potential, ±0.05 eV per atom)

Ni3Al5O12
Space group C2/m (No. 12), 80 atoms in the conventional cell
Cell: a = 9.594 Å, b = 5.702 Å, c = 13.620 Å, β = 91.23 °
Al ×4 at 0.6749 0.0000 0.2084; neighbours 4 O at 1.77–1.84 Å
Al ×4 at 0.3340 0.0000 0.5479; neighbours 4 O at 1.76–1.78 Å
Al ×4 at 0.0060 0.0000 0.8771; neighbours 4 O at 1.75–1.78 Å
Al ×4 at 0.3395 0.0000 0.1605; neighbours 6 O at 1.82–2.00 Å
Al ×4 at 0.1619 0.0000 0.3411; neighbours 6 O at 1.84–1.99 Å
Ni ×8 at 0.4180 0.7493 0.3356; neighbours 6 O at 1.84–2.03 Å
Ni ×4 at 0.7500 0.7500 0.0000; neighbours 6 O at 1.88–2.03 Å
O ×4 at 0.4942 0.0000 0.2508; neighbours 2 Al at 1.84–1.91 Å, 2 Ni at 1.99 Å
O ×4 at 0.1626 0.0000 0.5950; neighbours 1 Al at 1.78 Å, 2 Ni at 1.88 Å
O ×4 at 0.8291 0.0000 0.9111; neighbours 2 Al at 1.77–1.87 Å, 2 Ni at 2.03 Å
O ×8 at 0.2565 0.2287 0.2541; neighbours 3 Al at 1.84–2.00 Å, 1 Ni at 1.89 Å
O ×8 at 0.4169 0.7456 0.5930; neighbours 2 Al at 1.76–1.84 Å, 1 Ni at 1.84 Å
O ×8 at 0.5967 0.2450 0.9119; neighbours 2 Al at 1.75–1.82 Å, 1 Ni at 1.88 Å
O ×4 at 0.3245 0.0000 0.4175; neighbours 2 Al at 1.78–1.86 Å, 2 Ni at 2.03 Å
O ×4 at 0.9907 0.0000 0.7462; neighbours 2 Al at 1.78–1.87 Å, 2 Ni at 2.02 Å
O ×4 at 0.6790 0.0000 0.0786; neighbours 1 Al at 1.77 Å, 2 Ni at 1.92 Å
Volume 186.2 Å³ per formula unit, formation energy -49.03 eV per formula unit

---

LiCoHPO5
Space group P-1 (No. 2), 18 atoms in the conventional cell
Cell: a = 4.994 Å, b = 5.170 Å, c = 6.942 Å, α = 107.15 °, β = 109.15 °, γ = 97.88 °
Li ×2 at 0.7439 0.3904 0.8184; neighbours 5 O at 1.93–2.09 Å
Co ×1 at 0.0000 0.0000 0.5000; neighbours 6 O at 1.90 Å
Co ×1 at 0.0000 0.0000 0.0000; neighbours 6 O at 1.88–1.90 Å
P ×2 at 0.6791 0.3563 0.2349; neighbours 4 O at 1.53–1.54 Å
H ×2 at 0.3433 0.0801 0.3522; neighbours 1 O at 0.98 Å
O ×2 at 0.8543 0.0448 0.7257; neighbours 1 H at 0.98 Å, 2 Co at 1.90 Å, 1 Li at 1.93 Å
O ×2 at 0.7350 0.2098 0.4005; neighbours 1 P at 1.53 Å, 1 Co at 1.91 Å
O ×2 at 0.3085 0.3335 0.6592; neighbours 1 P at 1.54 Å, 1 Co at 1.90 Å, 1 Li at 2.02 Å
O ×2 at 0.3631 0.2379 0.0645; neighbours 1 P at 1.53 Å, 1 Co at 1.88 Å, 1 Li at 2.07 Å
O ×2 at 0.8937 0.3339 0.1173; neighbours 1 P at 1.54 Å, 1 Co at 1.90 Å, 2 Li at 1.97–2.09 Å
Volume 78.1 Å³ per formula unit, formation energy -17.98 eV per formula unit

---

MnOF
Space group P1 (No. 1), 24 atoms in the conventional cell
Cell: a = 3.010 Å, b = 4.678 Å, c = 18.559 Å, α = 87.81 °, β = 89.69 °, γ = 88.71 °
Mn ×1 at 0.9543 0.0327 0.9999; neighbours 4 O at 1.92–1.94 Å, 2 F at 2.20–2.25 Å
Mn ×1 at 0.9837 0.8642 0.2477; neighbours 3 O at 1.83–2.04 Å, 3 F at 1.92–2.17 Å
Mn ×1 at 0.0273 0.9808 0.4999; neighbours 2 O at 1.85 Å, 4 F at 1.94–2.09 Å
Mn ×1 at 0.0426 0.0916 0.7510; neighbours 2 O at 1.85 Å, 4 F at 1.98–2.10 Å
Mn ×1 at 0.4429 0.4397 0.1253; neighbours 2 O at 1.85 Å, 4 F at 1.98–2.10 Å
Mn ×1 at 0.5162 0.4235 0.3742; neighbours 4 O at 1.92 Å, 2 F at 2.20–2.24 Å
Mn ×1 at 0.5383 0.5372 0.6256; neighbours 4 O at 1.92–1.94 Å, 2 F at 2.22–2.24 Å
Mn ×1 at 0.4948 0.6304 0.8734; neighbours 3 O at 1.83–2.04 Å, 3 F at 1.92–2.18 Å
O ×1 at 0.4458 0.6998 0.1984; neighbours 3 Mn at 1.83–2.04 Å
O ×1 at 0.4598 0.8721 0.9512; neighbours 3 Mn at 1.87–1.93 Å
O ×1 at 0.0349 0.7109 0.5764; neighbours 3 Mn at 1.86–1.93 Å
O ×1 at 0.0125 0.6008 0.3257; neighbours 3 Mn at 1.87–1.93 Å
O ×1 at 0.0356 0.8087 0.8239; neighbours 3 Mn at 1.83–2.04 Å
O ×1 at 0.0207 0.2498 0.4241; neighbours 3 Mn at 1.85–1.93 Å
O ×1 at 0.0400 0.3687 0.6770; neighbours 3 Mn at 1.85–1.94 Å
O ×1 at 0.4496 0.1853 0.0513; neighbours 3 Mn at 1.85–1.94 Å
F ×1 at 0.5074 0.7715 0.4535; neighbours 3 Mn at 1.94–2.24 Å
F ×1 at 0.5564 0.8929 0.7033; neighbours 3 Mn at 1.98–2.24 Å
F ×1 at 0.9313 0.6531 0.0777; neighbours 3 Mn at 1.98–2.25 Å
F ×1 at 0.9684 0.2084 0.1755; neighbours 3 Mn at 2.01–2.10 Å
F ×1 at 0.9435 0.3957 0.9213; neighbours 3 Mn at 1.92–2.20 Å
F ×1 at 0.5313 0.0855 0.2948; neighbours 3 Mn at 1.92–2.20 Å
F ×1 at 0.5481 0.1896 0.5477; neighbours 3 Mn at 1.95–2.22 Å
F ×1 at 0.5149 0.3072 0.8014; neighbours 3 Mn at 2.02–2.10 Å
Volume 32.6 Å³ per formula unit, formation energy -7.03 eV per formula unit

---

Na3ZnInSiS2O12
Space group Cc (No. 9), 240 atoms in the conventional cell
Cell: a = 15.496 Å, b = 8.873 Å, c = 21.805 Å, β = 90.86 °
Na ×4 at 0.0114 0.6392 0.7406; neighbours 5 O at 2.31–2.44 Å
Na ×4 at 0.3241 0.7175 0.7845; neighbours 7 O at 2.31–2.92 Å
Na ×4 at 0.1758 0.1625 0.4104; neighbours 7 O at 2.36–2.66 Å
Na ×4 at 0.4761 0.1971 0.4145; neighbours 8 O at 2.31–2.98 Å
Na ×4 at 0.3471 0.6193 0.0730; neighbours 7 O at 2.29–2.73 Å
Na ×4 at 0.0134 0.6480 0.0974; neighbours 7 O at 2.27–2.81 Å
Na ×4 at 0.4968 0.5171 0.4995; neighbours 6 O at 2.38–2.60 Å
Na ×4 at 0.1751 0.4829 0.1727; neighbours 6 O at 2.35–2.63 Å
Na ×4 at 0.3338 0.0412 0.8388; neighbours 6 O at 2.36–2.71 Å
Zn ×4 at 0.0076 0.0260 0.6464; neighbours 5 O at 1.92–2.31 Å
Zn ×4 at 0.1632 0.5293 0.3208; neighbours 4 O at 1.88–2.30 Å
Zn ×4 at 0.3374 0.9549 0.9848; neighbours 6 O at 1.92–2.34 Å
In ×4 at 0.4939 0.5034 0.3452; neighbours 6 O at 2.02–2.26 Å
In ×4 at 0.1691 0.4834 0.0196; neighbours 6 O at 2.01–2.34 Å
In ×4 at 0.3394 0.0124 0.6831; neighbours 6 O at 2.03–2.28 Å
Si ×4 at 0.0022 0.3119 0.7488; neighbours 4 O at 1.60–1.67 Å
Si ×4 at 0.3098 0.3700 0.4164; neighbours 4 O at 1.62–1.65 Å
Si ×4 at 0.4911 0.8201 0.0823; neighbours 4 O at 1.62–1.64 Å
S ×4 at 0.3524 0.3640 0.7384; neighbours 4 O at 1.45–1.51 Å
S ×4 at 0.1528 0.8766 0.7522; neighbours 4 O at 1.44–1.49 Å
S ×4 at 0.1652 0.8179 0.4129; neighbours 4 O at 1.45–1.50 Å
S ×4 at 0.0107 0.3601 0.4234; neighbours 4 O at 1.46–1.48 Å
S ×4 at 0.3274 0.2679 0.0836; neighbours 4 O at 1.45–1.48 Å
S ×4 at 0.1845 0.8395 0.0786; neighbours 4 O at 1.46–1.49 Å
O ×4 at 0.0010 0.2189 0.6857; neighbours 1 Si at 1.60 Å, 1 Zn at 1.92 Å, 1 Na at 2.27 Å
O ×4 at 0.3826 0.4113 0.6787; neighbours 1 S at 1.45 Å, 1 Zn at 2.31 Å, 1 Na at 2.38 Å
O ×4 at 0.1007 0.9478 0.7053; neighbours 1 S at 1.44 Å, 1 Zn at 2.04 Å
O ×4 at 0.4830 0.2963 0.3077; neighbours 1 Si at 1.64 Å, 1 In at 2.02 Å, 2 Na at 2.49–2.51 Å
O ×4 at 0.1161 0.0918 0.3137; neighbours 1 S at 1.49 Å, 1 In at 2.17 Å, 1 Na at 2.37 Å
O ×4 at 0.4287 0.6509 0.2816; neighbours 1 S at 1.51 Å, 1 In at 2.15 Å, 1 Na at 2.44 Å
O ×4 at 0.1706 0.7444 0.3533; neighbours 1 S at 1.46 Å, 1 Zn at 2.04 Å
O ×4 at 0.0436 0.4591 0.3754; neighbours 1 S at 1.47 Å, 1 Zn at 2.30 Å, 1 Na at 2.51 Å
O ×4 at 0.2353 0.3951 0.3645; neighbours 1 Si at 1.62 Å, 1 Zn at 1.88 Å, 2 Na at 2.45–2.48 Å
O ×4 at 0.1573 0.2928 0.9622; neighbours 1 S at 1.46 Å, 1 In at 2.11 Å, 1 Na at 2.98 Å
O ×4 at 0.2736 0.5790 0.9827; neighbours 1 Si at 1.62 Å, 1 In at 2.01 Å, 1 Na at 2.29 Å
O ×4 at 0.0591 0.6151 0.9818; neighbours 1 S at 1.48 Å, 1 In at 2.21 Å, 1 Na at 2.64 Å
O ×4 at 0.3068 0.1513 0.0393; neighbours 1 S at 1.45 Å, 1 Zn at 2.17 Å
O ×4 at 0.2203 0.8733 0.0184; neighbours 1 S at 1.46 Å, 1 Zn at 2.10 Å, 1 Na at 2.46 Å
O ×4 at 0.4346 0.8513 0.0205; neighbours 1 Si at 1.62 Å, 1 Zn at 1.92 Å, 2 Na at 2.45–2.73 Å
O ×4 at 0.3284 0.7935 0.6468; neighbours 1 S at 1.48 Å, 1 In at 2.10 Å
O ×4 at 0.4438 0.1036 0.6416; neighbours 1 Si at 1.64 Å, 1 In at 2.03 Å, 2 Na at 2.41–2.67 Å
O ×4 at 0.2304 0.0779 0.6271; neighbours 1 S at 1.46 Å, 1 In at 2.15 Å
O ×4 at 0.4109 0.6611 0.5705; neighbours 1 S at 1.47 Å, 3 Na at 2.39–2.68 Å
O ×4 at 0.4979 0.3614 0.5882; neighbours 1 Si at 1.62 Å, 1 Zn at 1.94 Å, 2 Na at 2.36–2.38 Å
O ×4 at 0.0926 0.1240 0.5772; neighbours 1 S at 1.46 Å, 1 Zn at 2.20 Å, 2 Na at 2.41–2.43 Å
O ×4 at 0.0841 0.9093 0.4164; neighbours 1 S at 1.50 Å, 1 In at 2.24 Å, 3 Na at 2.47–2.66 Å
O ×4 at 0.0246 0.1992 0.4083; neighbours 1 S at 1.48 Å, 1 In at 2.26 Å, 2 Na at 2.36–2.60 Å
O ×4 at 0.4021 0.4557 0.4085; neighbours 1 Si at 1.63 Å, 1 In at 2.04 Å, 2 Na at 2.51–2.57 Å
O ×4 at 0.0883 0.5822 0.2539; neighbours 1 Si at 1.63 Å, 1 Zn at 1.91 Å, 2 Na at 2.31–2.41 Å
O ×4 at 0.1559 0.2868 0.2433; neighbours 1 S at 1.46 Å, 3 Na at 2.33–2.74 Å
O ×4 at 0.2894 0.5288 0.2610; neighbours 1 S at 1.45 Å, 2 Na at 2.31–2.63 Å
O ×4 at 0.2612 0.3881 0.0854; neighbours 1 S at 1.48 Å, 1 In at 2.18 Å, 2 Na at 2.46–2.49 Å
O ×4 at 0.1935 0.6748 0.0917; neighbours 1 S at 1.49 Å, 1 In at 2.34 Å, 3 Na at 2.47–2.81 Å
O ×4 at 0.0828 0.4131 0.0826; neighbours 1 Si at 1.64 Å, 1 In at 2.03 Å, 2 Na at 2.37–2.49 Å
O ×4 at 0.2387 0.0818 0.9209; neighbours 1 S at 1.45 Å, 1 Zn at 2.34 Å, 2 Na at 2.36–2.39 Å
O ×4 at 0.3272 0.8130 0.9125; neighbours 1 Si at 1.65 Å, 1 Zn at 2.02 Å, 4 Na at 2.31–2.92 Å
O ×4 at 0.4186 0.1111 0.9307; neighbours 1 S at 1.46 Å, 1 Zn at 2.22 Å, 2 Na at 2.46–2.90 Å
O ×4 at 0.4184 0.9303 0.7532; neighbours 1 Si at 1.67 Å, 1 In at 2.08 Å, 3 Na at 2.37–2.50 Å
O ×4 at 0.3130 0.2126 0.7370; neighbours 1 S at 1.48 Å, 1 In at 2.17 Å, 1 Na at 2.71 Å
O ×4 at 0.2423 0.9354 0.7541; neighbours 1 S at 1.48 Å, 1 In at 2.28 Å, 2 Na at 2.40–2.49 Å
Volume 249.8 Å³ per formula unit, formation energy -41.35 eV per formula unit

---

K2PdTe2
Space group Immm (No. 71), 10 atoms in the conventional cell
Cell: a = 3.965 Å, b = 7.816 Å, c = 10.126 Å
K ×4 at 0.5000 0.5000 0.2982; neighbours 6 Te at 3.49–3.57 Å, 2 Pd at 3.61 Å, 7 K at 3.96–4.49 Å
Te ×4 at 0.0000 0.7753 0.5000; neighbours 2 Pd at 2.65 Å, 6 K at 3.49–3.57 Å
Pd ×2 at 0.5000 0.0000 0.5000; neighbours 4 Te at 2.65 Å, 4 K at 3.61 Å
Volume 156.9 Å³ per formula unit, formation energy -4.57 eV per formula unit

---

Ca2MnNb2O8
Space group C2/c (No. 15), 52 atoms in the conventional cell
Cell: a = 18.930 Å, b = 6.262 Å, c = 5.456 Å, β = 91.53 °
Ca ×8 at 0.7912 0.6854 0.2565; neighbours 8 O at 2.21–2.94 Å
Mn ×4 at 0.5000 0.1442 0.2500; neighbours 6 O at 2.15–2.33 Å
Nb ×8 at 0.6134 0.6513 0.2595; neighbours 6 O at 1.84–2.29 Å
O ×8 at 0.5723 0.6267 0.5920; neighbours 2 Nb at 2.00–2.10 Å, 1 Mn at 2.18 Å, 1 Ca at 2.94 Å
O ×8 at 0.5579 0.8476 0.0937; neighbours 1 Nb at 1.84 Å, 2 Mn at 2.15–2.33 Å
O ×8 at 0.6840 0.5576 0.0093; neighbours 2 Nb at 2.02–2.29 Å, 4 Ca at 2.22–2.91 Å
O ×8 at 0.6844 0.1482 0.8441; neighbours 1 Nb at 1.89 Å, 3 Ca at 2.21–2.34 Å
Volume 161.6 Å³ per formula unit, formation energy -38.27 eV per formula unit

---

Na3ZnNbSi2SO12
Space group Cc (No. 9), 80 atoms in the conventional cell
Cell: a = 15.076 Å, b = 9.016 Å, c = 8.989 Å, β = 125.76 °
Na ×4 at 0.6679 0.4055 0.6116; neighbours 8 O at 2.27–2.95 Å
Na ×4 at 0.3262 0.4574 0.8967; neighbours 7 O at 2.33–2.69 Å
Na ×4 at 0.2694 0.2610 0.5087; neighbours 6 O at 2.35–2.76 Å
Nb ×4 at 0.1100 0.2585 0.6598; neighbours 6 O at 1.89–2.13 Å
Zn ×4 at 0.9008 0.7720 0.3482; neighbours 5 O at 1.89–2.26 Å
Si ×4 at 0.5011 0.5492 0.2587; neighbours 4 O at 1.57–1.71 Å
Si ×4 at 0.1436 0.5957 0.5337; neighbours 4 O at 1.55–1.70 Å
S ×4 at 0.3470 0.1010 0.9619; neighbours 4 O at 1.44–1.51 Å
O ×4 at 0.8212 0.6372 0.0883; neighbours 1 S at 1.44 Å, 1 Zn at 2.26 Å, 1 Na at 2.47 Å
O ×4 at 0.9073 0.9644 0.2547; neighbours 1 Si at 1.59 Å, 1 Zn at 1.96 Å, 2 Na at 2.33–2.69 Å
O ×4 at 0.0240 0.6505 0.4363; neighbours 1 Si at 1.55 Å, 1 Zn at 1.89 Å, 1 Na at 2.91 Å
O ×4 at 0.1692 0.3714 0.8755; neighbours 1 Si at 1.70 Å, 1 Nb at 1.89 Å, 1 Na at 2.39 Å
O ×4 at 0.0772 0.0839 0.7455; neighbours 1 Si at 1.71 Å, 1 Nb at 1.94 Å, 2 Na at 2.73–2.80 Å
O ×4 at 0.9584 0.3451 0.5293; neighbours 1 S at 1.50 Å, 1 Nb at 2.02 Å
O ×4 at 0.7337 0.8248 0.2250; neighbours 1 Si at 1.61 Å, 1 Zn at 2.13 Å, 3 Na at 2.27–2.38 Å
O ×4 at 0.9448 0.8415 0.5910; neighbours 1 Si at 1.57 Å, 1 Zn at 1.98 Å, 2 Na at 2.40–2.43 Å
O ×4 at 0.8313 0.5541 0.4150; neighbours 1 S at 1.44 Å, 2 Na at 2.41–2.45 Å
O ×4 at 0.2750 0.1898 0.7872; neighbours 1 S at 1.51 Å, 1 Nb at 2.13 Å, 3 Na at 2.54–2.95 Å
O ×4 at 0.0880 0.1309 0.4583; neighbours 1 Si at 1.65 Å, 1 Nb at 2.00 Å, 2 Na at 2.35–2.76 Å
O ×4 at 0.1539 0.4125 0.5646; neighbours 1 Si at 1.67 Å, 1 Nb at 1.94 Å, 2 Na at 2.48–2.60 Å
Volume 247.9 Å³ per formula unit, formation energy -47.60 eV per formula unit

---

UPBrO6
Space group I-4 (No. 82), 72 atoms in the conventional cell
Cell: a = 13.199 Å, c = 6.916 Å
U ×8 at 0.6244 0.3396 0.7465; neighbours 6 O at 1.79–2.22 Å
P ×8 at 0.3606 0.3055 0.7516; neighbours 4 O at 1.52–1.58 Å
Br ×8 at 0.4463 0.0671 0.0043; neighbours 1 Br at 2.27 Å
O ×8 at 0.6347 0.3371 0.0661; neighbours 1 P at 1.52 Å, 1 U at 2.22 Å
O ×8 at 0.3325 0.3662 0.5729; neighbours 1 P at 1.52 Å, 1 U at 2.21 Å
O ×8 at 0.4785 0.2842 0.7467; neighbours 1 P at 1.58 Å, 1 U at 2.06 Å
O ×8 at 0.7461 0.3989 0.7431; neighbours 1 U at 1.79 Å
O ×8 at 0.2018 0.6904 0.2470; neighbours 1 P at 1.52 Å, 1 U at 2.22 Å
O ×8 at 0.5471 0.4789 0.7433; neighbours 1 O at 1.36 Å, 1 U at 2.10 Å
Volume 150.6 Å³ per formula unit, formation energy -20.56 eV per formula unit